## Crystal structures (calculated, ±1.2 kcal/mol per atom)

### Mg3Pd
Space group P6_3cm (No. 185), 24 atoms in the conventional cell
Cell: a = 7.933 Å, c = 8.380 Å
Mg ×2 at 0.0000 0.0000 0.4979; neighbours 3 Pd at 2.66 Å, 9 Mg at 3.00–3.12 Å
Mg ×4 at 0.6667 0.3333 0.1147; neighbours 3 Pd at 2.70 Å, 9 Mg at 3.06–3.42 Å
Mg ×6 at 0.3775 0.0000 0.3951; neighbours 4 Pd at 2.75–3.17 Å, 9 Mg at 2.98–3.42 Å
Mg ×6 at 0.7206 0.0000 0.2389; neighbours 4 Pd at 2.78–3.44 Å, 8 Mg at 2.98–3.10 Å
Pd ×6 at 0.6728 0.0000 0.5676; neighbours 11 Mg at 2.66–3.44 Å
Volume 76.1 Å³ per formula unit, formation energy -38 kcal/mol
Same arrangement of atoms: Mg3Ir, Mg3Pt, AuCd3, Mg3Rh

### PbAuO2
Space group P2/m (No. 10), 8 atoms in the conventional cell
Cell: a = 6.457 Å, b = 3.497 Å, c = 6.608 Å, β = 112.42 °
Pb ×1 at 0.5000 0.0000 0.0000; neighbours 6 O at 2.47–2.56 Å
Pb ×1 at 0.0000 0.5000 0.0000; neighbours 6 O at 2.12–2.24 Å
Au ×1 at 0.0000 0.0000 0.5000; neighbours 2 O at 2.01 Å
Au ×1 at 0.5000 0.5000 0.5000; neighbours 2 O at 2.00 Å
O ×2 at 0.6483 0.5000 0.8271; neighbours 1 Au at 2.00 Å, 3 Pb at 2.12–2.47 Å
O ×2 at 0.9282 0.0000 0.1761; neighbours 1 Au at 2.01 Å, 3 Pb at 2.24–2.56 Å
Volume 69.0 Å³ per formula unit, formation energy -50 kcal/mol

### KCrF3
Space group P4/mmm (No. 123), 5 atoms in the conventional cell
Cell: a = 3.997 Å, c = 4.483 Å
K ×1 at 0.5000 0.5000 0.5000; neighbours 12 F at 2.83–3.00 Å
Cr ×1 at 0.0000 0.0000 0.0000; neighbours 6 F at 2.00–2.24 Å
F ×2 at 0.5000 0.0000 0.0000; neighbours 2 Cr at 2.00 Å, 4 K at 3.00 Å
F ×1 at 0.0000 0.0000 0.5000; neighbours 2 Cr at 2.24 Å, 4 K at 2.83 Å
Volume 71.6 Å³ per formula unit, formation energy -328 kcal/mol
Same arrangement of atoms: RbCuF3, TlCuF3

### LiMnPO4F
Space group P-1 (No. 2), 16 atoms in the conventional cell
Cell: a = 5.080 Å, b = 5.241 Å, c = 7.208 Å, α = 107.03 °, β = 105.75 °, γ = 98.16 °
Li ×2 at 0.4899 0.8375 0.2022; neighbours 1 F at 1.80 Å, 4 O at 1.97–2.42 Å
Mn ×1 at 0.0000 0.0000 0.0000; neighbours 4 O at 1.93 Å, 2 F at 2.06 Å
Mn ×1 at 0.5000 0.5000 0.5000; neighbours 4 O at 1.89–1.95 Å, 2 F at 2.05 Å
P ×2 at 0.0709 0.4110 0.7540; neighbours 4 O at 1.52–1.55 Å
O ×2 at 0.1683 0.2149 0.8675; neighbours 1 P at 1.55 Å, 1 Mn at 1.93 Å, 1 Li at 1.97 Å
O ×2 at 0.7917 0.6376 0.4128; neighbours 1 P at 1.52 Å, 1 Mn at 1.89 Å, 1 Li at 2.42 Å
O ×2 at 0.2516 0.6635 0.3370; neighbours 1 P at 1.53 Å, 1 Mn at 1.95 Å, 1 Li at 2.02 Å
O ×2 at 0.1790 0.7084 0.9068; neighbours 1 P at 1.54 Å, 1 Mn at 1.93 Å, 1 Li at 2.12 Å
F ×2 at 0.3674 0.1477 0.2473; neighbours 1 Li at 1.80 Å, 2 Mn at 2.05 Å
Volume 85.7 Å³ per formula unit, formation energy -474 kcal/mol

### LiAlB2O5
Space group C2/c (No. 15), 72 atoms in the conventional cell
Cell: a = 9.879 Å, b = 10.031 Å, c = 9.305 Å, β = 120.11 °
Li ×4 at 0.0000 0.3800 0.2500; neighbours 4 O at 1.96 Å
Li ×4 at 0.0000 0.1651 0.7500; neighbours 6 O at 2.00–2.42 Å
Al ×8 at 0.6953 0.3470 0.6508; neighbours 4 O at 1.73–1.77 Å
B ×8 at 0.7310 0.5079 0.9048; neighbours 3 O at 1.34–1.41 Å
B ×8 at 0.0669 0.6688 0.0277; neighbours 3 O at 1.35–1.41 Å
O ×8 at 0.0583 0.2792 0.1087; neighbours 1 B at 1.36 Å, 1 Al at 1.75 Å, 1 Li at 1.96 Å
O ×8 at 0.3145 0.6102 0.5342; neighbours 1 B at 1.35 Å, 1 Al at 1.73 Å, 1 Li at 2.00 Å
O ×8 at 0.1409 0.5701 0.9828; neighbours 2 B at 1.41 Å, 1 Li at 1.96 Å
O ×8 at 0.1192 0.7046 0.1865; neighbours 1 B at 1.35 Å, 1 Al at 1.77 Å, 1 Li at 2.04 Å
O ×8 at 0.6562 0.4831 0.7409; neighbours 1 B at 1.34 Å, 1 Al at 1.74 Å, 1 Li at 2.42 Å
Volume 99.7 Å³ per formula unit, formation energy -604 kcal/mol

### Pr2Br5
Space group P2_1/m (No. 11), 14 atoms in the conventional cell
Cell: a = 7.699 Å, b = 4.133 Å, c = 13.272 Å, β = 91.07 °
Pr ×2 at 0.9310 0.7500 0.6611; neighbours 8 Br at 2.98–3.36 Å
Pr ×2 at 0.4264 0.7500 0.1578; neighbours 7 Br at 2.95–3.07 Å
Br ×2 at 0.3275 0.7500 0.7704; neighbours 3 Pr at 2.95–3.36 Å
Br ×2 at 0.8446 0.7500 0.4326; neighbours 3 Pr at 2.98–3.09 Å
Br ×2 at 0.3046 0.2500 0.0101; neighbours 3 Pr at 2.99–3.07 Å
Br ×2 at 0.9548 0.2500 0.8237; neighbours 3 Pr at 2.95–2.99 Å
Br ×2 at 0.6520 0.2500 0.6232; neighbours 3 Pr at 2.98–3.02 Å
Volume 211.1 Å³ per formula unit, formation energy -338 kcal/mol

### Li4H10BN3
Space group I2_13 (No. 199), 144 atoms in the conventional cell
Cell: a = 10.437 Å
Li ×12 at 0.5000 0.2500 0.7178; neighbours 2 N at 2.10 Å, 2 B at 2.57 Å
Li ×12 at 0.0000 0.7500 0.9808; neighbours 4 N at 2.08–2.13 Å
Li ×8 at 0.5176 0.9824 0.0176; neighbours 3 N at 2.04 Å, 1 B at 2.33 Å
B ×8 at 0.3884 0.1116 0.8884; neighbours 4 H at 1.22 Å, 4 Li at 2.33–2.57 Å
H ×24 at 0.6953 0.8921 0.3031; neighbours 1 N at 1.02 Å
H ×24 at 0.5843 0.8212 0.3820; neighbours 1 N at 1.02 Å
H ×24 at 0.3813 0.1439 0.0004; neighbours 1 B at 1.22 Å
H ×8 at 0.3210 0.1790 0.8210; neighbours 1 B at 1.22 Å
N ×24 at 0.1392 0.4021 0.8825; neighbours 2 H at 1.02 Å, 4 Li at 2.04–2.13 Å
Volume 142.1 Å³ per formula unit, formation energy -203 kcal/mol

### Sr2MgWO6
Space group Fm-3m (No. 225), 40 atoms in the conventional cell
Cell: a = 7.874 Å
Sr ×8 at 0.2500 0.7500 0.7500; neighbours 12 O at 2.78 Å
Mg ×4 at 0.0000 0.0000 0.5000; neighbours 6 O at 2.03 Å
W ×4 at 0.5000 0.5000 0.0000; neighbours 6 O at 1.91 Å
O ×24 at 0.5000 0.7578 0.5000; neighbours 1 W at 1.91 Å, 1 Mg at 2.03 Å, 4 Sr at 2.78 Å
Volume 122.1 Å³ per formula unit, formation energy -702 kcal/mol
Same arrangement of atoms: Ba2MnTeO6, Ba2CoWO6, Rb2HgInI6, Ba2EuReO6